## Crystal structure (calculated, ±0.03 eV/atom)

CaPO6
Space group P1 (No. 1), 16 atoms in the conventional cell
Cell: a = 5.870 Å, b = 5.951 Å, c = 8.068 Å, α = 68.52 °, β = 81.50 °, γ = 66.34 °
Ca ×1 at 0.2546 0.3045 0.3760; neighbours 6 O at 2.25–2.51 Å
Ca ×1 at 0.7545 0.6815 0.6240; neighbours 6 O at 2.25–2.52 Å
P ×1 at 0.2649 0.8131 0.3224; neighbours 4 O at 1.51–1.61 Å
P ×1 at 0.7640 0.1372 0.6776; neighbours 4 O at 1.51–1.61 Å
O ×1 at 0.3932 0.6507 0.2051; neighbours 1 P at 1.51 Å, 1 Ca at 2.40 Å
O ×1 at 0.6157 0.3119 0.8006; neighbours 1 P at 1.61 Å, 1 Ca at 2.52 Å
O ×1 at 0.1178 0.1097 0.1991; neighbours 1 P at 1.61 Å, 1 Ca at 2.51 Å
O ×1 at 0.8915 0.8585 0.7952; neighbours 1 P at 1.51 Å, 1 Ca at 2.39 Å
O ×1 at 0.1782 0.1645 0.9490; neighbours 1 O at 1.18 Å
O ×1 at 0.7852 0.8920 0.0902; neighbours 1 O at 1.18 Å
O ×1 at 0.2886 0.9759 0.9099; neighbours 1 O at 1.18 Å
O ×1 at 0.6760 0.1196 0.0507; neighbours 1 O at 1.18 Å
O ×1 at 0.0749 0.7095 0.4371; neighbours 1 P at 1.52 Å, 2 Ca at 2.25–2.42 Å
O ×1 at 0.9330 0.2775 0.5697; neighbours 1 P at 1.52 Å, 2 Ca at 2.28–2.38 Å
O ×1 at 0.4330 0.8463 0.4308; neighbours 1 P at 1.52 Å, 2 Ca at 2.28–2.39 Å
O ×1 at 0.5749 0.1473 0.5625; neighbours 1 P at 1.52 Å, 2 Ca at 2.25–2.42 Å
Volume 120.1 Å³ per formula unit, formation energy -1.868 eV/atom

## Crystal structure (±0.05 eV per atom)

MgAl2H8
Space group P-1 (No. 2), 11 atoms in the conventional cell
Cell: a = 5.138 Å, b = 5.162 Å, c = 5.701 Å, α = 88.64 °, β = 89.65 °, γ = 60.28 °
Mg ×1; neighbours 6 H at 1.86–1.90 Å
Al ×2; neighbours 4 H at 1.59–1.61 Å
H ×2; neighbours 1 Al at 1.61 Å, 1 Mg at 1.90 Å
H ×2; neighbours 1 Al at 1.61 Å, 1 Mg at 1.87 Å
H ×2; neighbours 1 Al at 1.61 Å, 1 Mg at 1.86 Å
H ×2; neighbours 1 Al at 1.59 Å
Volume 131.3 Å³ per formula unit, formation energy -0.92 eV per formula unit